## Crystal structures of Li2Ni3O6 (calculated, from a machine-learned potential, ±1.7 kcal/mol)

A) P-1, 99.0 Å³ per formula unit, energy above the lowest 0.0 kcal/mol
   Li: 6 O at 2.02–2.35 Å
   Ni: 6 O at 1.87–2.10 Å
   O: 3 Ni at 1.87–2.10 Å, 1 to 3 Li at 2.02–2.35 Å

B) Cc, 99.6 Å³ per formula unit, energy above the lowest 3.5 kcal/mol
   Li: 6 O at 2.02–2.37 Å
   Ni: 6 O at 1.85–2.10 Å
   O: 3 Ni at 1.85–2.10 Å, 2 Li at 2.02–2.37 Å

C) Cc, 100.3 Å³ per formula unit, energy above the lowest 4.4 kcal/mol
   Li: 5 O at 1.98–2.18 Å
   Ni: 6 O at 1.85–2.06 Å
   O: 3 Ni at 1.85–2.06 Å, 1 to 2 Li at 1.98–2.18 Å

D) P1, 98.5 Å³ per formula unit, energy above the lowest 0.5 kcal/mol
   Li: 6 O at 1.96–2.25 Å
   Ni: 6 O at 1.84–2.10 Å
   O: 3 Ni at 1.84–2.10 Å, 1 to 3 Li at 1.96–2.25 Å